Crystal structures of HoP (computed, machine-learned potential, ±7 meV/atom)

a) Fm-3m, 44.1 Å³ per formula unit, energy above the lowest 0 meV/atom; a = 5.607 Å
   Ho (0.000, 0.500, 0.000): 6 P at 2.80 Å, 12 Ho at 3.96 Å
   P (0.000, 0.000, 0.000): 6 Ho at 2.80 Å
b) Pm-3m, 40.0 Å³ per formula unit, energy above the lowest 565 meV/atom; a = 3.420 Å
   Ho (0.500, 0.500, 0.500): 8 P at 2.96 Å, 6 Ho at 3.42 Å
   P (0.000, 0.000, 0.000): 8 Ho at 2.96 Å

---

Crystal structures of Sr2Cu3Pb2HoO8 (±10 kJ/mol)

a) P2_1/c, 226.6 Å³ per formula unit, energy above the lowest 0.0 kJ/mol; a = 15.616 Å, b = 5.409 Å, c = 5.366 Å, β = 90.4 °
   Sr: 9 O at 2.62–2.79 Å
   Ho: 8 O at 2.37–2.39 Å
   Cu: 2 to 5 O at 1.87–2.29 Å
   Pb: 4 O at 2.14–3.05 Å
   O: 1 to 2 Cu at 1.87–2.29 Å, 0 to 2 Ho at 2.37–2.39 Å, 1 to 4 Sr at 2.62–2.79 Å, 0 to 3 Pb at 2.14–3.05 Å

b) C2/m, 225.9 Å³ per formula unit, energy above the lowest 15.4 kJ/mol; a = 5.388 Å, b = 5.360 Å, c = 15.644 Å, β = 90.5 °
   Sr: 9 O at 2.56–2.77 Å
   Ho: 8 O at 2.38 Å
   Cu: 2 to 5 O at 1.86–2.30 Å
   Pb: 5 O at 2.13–3.04 Å
   O: 1 to 2 Cu at 1.86–2.30 Å, 0 to 2 Ho at 2.38 Å, 1 to 4 Sr at 2.56–2.77 Å, 0 to 4 Pb at 2.13–3.04 Å

---

Crystal structures of Ho2PdSi3 (±7 meV/atom)

1) Pmm2, 112.8 Å³ per formula unit, relative energy 50 meV/atom
   Ho: 10 Si at 3.01–3.09 Å, 2 Pd at 3.06 Å, 8 Ho at 3.91–4.13 Å
   Ho: 8 Si at 3.03–3.06 Å, 4 Pd at 3.09 Å, 8 Ho at 3.91–4.13 Å
   Si: 3 Si at 2.32–2.38 Å, 6 Ho at 3.03–3.05 Å
   Si: 1 Si at 2.32 Å, 2 Pd at 2.36 Å, 6 Ho at 3.06–3.09 Å
   Si: 1 Pd at 2.34 Å, 2 Si at 2.38 Å, 6 Ho at 3.01–3.06 Å
   Pd: 3 Si at 2.34–2.36 Å, 6 Ho at 3.06–3.09 Å

2) P6/mmm, 112.8 Å³ per formula unit, relative energy 0 meV/atom
   Ho: 4 Pd at 3.07 Å, 8 Si at 3.07 Å, 8 Ho at 3.97–4.05 Å
   Ho: 12 Si at 3.06 Å, 8 Ho at 3.97–4.05 Å
   Si: 2 Si at 2.33 Å, 1 Pd at 2.35 Å, 6 Ho at 3.06 Å
   Pd: 3 Si at 2.35 Å, 6 Ho at 3.07 Å